# Polymorphs of ZnMnSiO5 (calculated, from a machine-learned potential, ±5 kJ/mol)

a) P-1, 81.4 Å³ per formula unit, energy above the lowest 0.0 kJ/mol; a = 5.103 Å, b = 5.290 Å, c = 6.895 Å, α = 106.0 °, β = 105.8 °, γ = 103.1 °
   Mn: 6 O at 1.85–1.93 Å
   Zn: 4 O at 1.94–2.14 Å
   Si: 4 O at 1.60–1.65 Å
   O: 0 to 1 Si at 1.60–1.65 Å, 1 to 2 Mn at 1.85–1.93 Å, 0 to 1 Zn at 1.94–2.14 Å

b) C2/c, 85.3 Å³ per formula unit, energy above the lowest 8.2 kJ/mol; a = 7.031 Å, b = 7.947 Å, c = 6.957 Å, β = 118.6 °
   Mn: 6 O at 1.83–1.90 Å
   Zn: 5 O at 1.91–2.23 Å
   Si: 4 O at 1.62–1.64 Å
   O: 0 to 1 Si at 1.62–1.64 Å, 1 to 2 Mn at 1.83–1.90 Å, 1 Zn at 1.91–2.23 Å